Crystal structures of Tc3Sn (calculated, ±3 kJ/mol)

a) P-6m2, 62.7 Å³ per formula unit, relative energy 7.7 kJ/mol
   Tc: 12 Tc at 2.66–2.91 Å
   Tc: 9 Tc at 2.66–2.91 Å, 3 Sn at 2.79 Å
   Sn: 6 Tc at 2.79 Å, 6 Sn at 2.91 Å
b) P6_3/mmc, 62.0 Å³ per formula unit, relative energy 5.7 kJ/mol
   Tc: 8 Tc at 2.78–2.82 Å, 4 Sn at 2.80 Å
   Sn: 12 Tc at 2.80 Å
c) Fm-3m, 62.0 Å³ per formula unit, relative energy 0.0 kJ/mol
   Tc: 4 Sn at 2.72 Å, 10 Tc at 2.72–3.14 Å
   Tc: 8 Tc at 2.72 Å, 6 Sn at 3.14 Å
   Sn: 14 Tc at 2.72–3.14 Å

* * *

Crystal structures of TcB (±0.3 kcal/mol)

a) Fm-3m, 20.9 Å³ per formula unit, energy above the lowest 12.4 kcal/mol; a = 4.376 Å
   Tc (0.500, 0.000, 0.000): 6 B at 2.19 Å, 12 Tc at 3.09 Å
   B (0.000, 0.500, 0.500): 6 Tc at 2.19 Å

b) F-43m, 26.1 Å³ per formula unit, energy above the lowest 50.7 kcal/mol; a = 4.711 Å
   Tc (0.500, 0.000, 0.000): 4 B at 2.04 Å, 12 Tc at 3.33 Å
   B (0.250, 0.250, 0.250): 4 Tc at 2.04 Å

c) P-6m2, 20.7 Å³ per formula unit, energy above the lowest 0.0 kcal/mol; a = 2.857 Å, c = 2.930 Å
   Tc (0.000, 0.000, 0.500): 6 B at 2.21 Å, 8 Tc at 2.86–2.93 Å
   B (0.333, 0.667, 0.000): 6 Tc at 2.21 Å

d) P6_3/mmc, 20.9 Å³ per formula unit, energy above the lowest 2.2 kcal/mol; a = 2.854 Å, c = 5.921 Å
   Tc (0.000, 0.000, 0.000): 6 B at 2.21 Å, 8 Tc at 2.85–2.96 Å
   B (0.667, 0.333, 0.750): 6 Tc at 2.21 Å